## Lowest-energy products of mixtures of solids, 0 K (computed)

TiTe2 + PdTe2: no products of lower energy found
EuO + Pu: no products of lower energy found
TmN + HoN: no products of lower energy found

---

CsBr + W: no products of lower energy found
CsCl + Hg: no products of lower energy found
AgI + AcI3: no products of lower energy found

---

TiO2 + Re: no products of lower energy found
As2Te3 + HfTe2 = 2 As + HfTe5   -3 ± 7 kcal/mol
SrTe + Nd: no products of lower energy found
CaO + Cr: no products of lower energy found
3 RuF4 + 4 Sc = 3 Ru + 4 ScF3   -1011 ± 9 kcal/mol
SbF3 + AlF3: no products of lower energy found
2 TlF + Fe = 2 Tl + FeF2   -15 ± 2 kcal/mol
WTe2 + Mo = W + MoTe2   -13 ± 4 kcal/mol

---

OsCl4 + U = Os + UCl4
Formation energies (kJ/mol): OsCl4 -240.6; U 0.0; Os 0.0; UCl4 -1032.5.
ΔE = 1×(0.0) + 1×(-1032.5) − 1×(-240.6) − 1×(0.0) ≈ -792 ± 11 kJ/mol

IrI3 + CeI3: no products of lower energy found

3 FeS + 2 Y = 3 Fe + Y2S3
Formation energies (kJ/mol): FeS -89.7; Y 0.0; Fe 0.0; Y2S3 -1175.5.
ΔE = 3×(0.0) + 1×(-1175.5) − 3×(-89.7) − 2×(0.0) ≈ -906 ± 30 kJ/mol

HgI2 + AsI3: no products of lower energy found

3 GeSe2 + 4 Sc = 3 Ge + 2 Sc2Se3
Formation energies (kJ/mol): GeSe2 -93.68; Sc 0.00; Ge 0.00; Sc2Se3 -950.32.
ΔE = 3×(0.00) + 2×(-950.32) − 3×(-93.68) − 4×(0.00) ≈ -1620 ± 50 kJ/mol

Pr2S3 + Ni: no products of lower energy found

TmI3 + TlI3: no products of lower energy found

3 Ag2Te + 2 Sm = 6 Ag + Sm2Te3
Formation energies (kJ/mol): Ag2Te -32.9; Sm 0.0; Ag 0.0; Sm2Te3 -811.4.
ΔE = 6×(0.0) + 1×(-811.4) − 3×(-32.9) − 2×(0.0) ≈ -713 ± 40 kJ/mol

CaO + Os: no products of lower energy found

Tl2S + Pb = 2 Tl + PbS
Formation energies (kJ/mol): Tl2S -84.1; Pb 0.0; Tl 0.0; PbS -95.5.
ΔE = 2×(0.0) + 1×(-95.5) − 1×(-84.1) − 1×(0.0) ≈ -11 ± 13 kJ/mol